## Relaxed crystal structure (computed, from a machine-learned potential, ±0.03 eV per atom)

Li6MnV3P6O24
Space group P1 (No. 1), 80 atoms in the conventional cell
Cell: a = 8.353 Å, b = 8.602 Å, c = 11.885 Å, α = 89.21 °, β = 88.65 °, γ = 89.90 °
Li: neighbours 4 to 5 O at 1.87–2.43 Å
Mn: neighbours 6 O at 1.84–2.29 Å
V: neighbours 6 O at 1.88–2.12 Å
P: neighbours 4 O at 1.51–1.56 Å
O: neighbours 1 P at 1.51–1.56 Å, 0 to 1 V at 1.88–2.12 Å, 0 to 2 Li at 1.87–2.43 Å, 0 to 1 Mn at 1.84–2.29 Å
Volume 426.8 Å³ per formula unit, formation energy -104.10 eV per formula unit